Relaxed crystal structure (computed, ±0.03 eV/atom)

### MgCrInS4
Space group Imma (No. 74), 28 atoms in the conventional cell
Cell: a = 7.277 Å, b = 7.410 Å, c = 10.492 Å
Mg ×4; neighbours 4 S at 2.41–2.46 Å
Cr ×4; neighbours 6 S at 2.42–2.45 Å
In ×4; neighbours 6 S at 2.57–2.61 Å
S ×8; neighbours 2 Cr at 2.45 Å, 1 Mg at 2.46 Å, 1 In at 2.61 Å
S ×8; neighbours 1 Mg at 2.41 Å, 1 Cr at 2.42 Å, 2 In at 2.57 Å
Volume 141.4 Å³ per formula unit, formation energy -1.084 eV/atom

---

Crystal structures of MgCr3InO8 (±8 kJ/mol)

A) Cm, 196.0 Å³ per formula unit, relative energy 193.8 kJ/mol
   Mg: 4 O at 1.95–2.00 Å
   Cr: 4 to 6 O at 1.66–2.02 Å
   In: 4 O at 1.99–2.11 Å
   O: 1 to 2 Cr at 1.66–2.02 Å, 0 to 1 In at 1.99–2.11 Å, 0 to 1 Mg at 1.95–2.00 Å
B) P1, 153.2 Å³ per formula unit, relative energy 91.4 kJ/mol
   Mg: 4 O at 1.93–2.04 Å
   Cr: 4 to 6 O at 1.68–2.05 Å
   In: 6 O at 2.11–2.22 Å
   O: 1 to 2 Cr at 1.68–2.05 Å, 0 to 1 In at 2.11–2.22 Å, 0 to 1 Mg at 1.93–2.04 Å
C) P1, 140.6 Å³ per formula unit, relative energy 0.0 kJ/mol
   Mg: 6 O at 1.95–2.27 Å
   Cr: 6 O at 1.70–2.27 Å, 0 to 1 Cr at 2.60 Å
   In: 6 O at 2.09–2.39 Å
   O: 1 to 3 Cr at 1.70–2.27 Å, 0 to 1 In at 2.09–2.39 Å, 0 to 1 Mg at 1.95–2.27 Å

---

Relaxed crystal structure (±0.7 kcal/mol per atom)

### CuCr4InS8
Space group R3m (No. 160), 42 atoms in the conventional cell
Cell: a = 7.020 Å, c = 17.848 Å
Cr ×3; neighbours 4 S at 2.30–2.36 Å
Cr ×9; neighbours 6 S at 2.38–2.45 Å
In ×3; neighbours 6 S at 2.52–2.61 Å
Cu ×3; neighbours 4 S at 2.29–2.31 Å
S ×9; neighbours 1 Cu at 2.29 Å, 2 Cr at 2.38 Å, 1 In at 2.52 Å
S ×3; neighbours 1 Cu at 2.31 Å, 3 Cr at 2.39 Å
S ×9; neighbours 3 Cr at 2.30–2.43 Å, 1 In at 2.61 Å
S ×3; neighbours 4 Cr at 2.36–2.45 Å
Volume 253.9 Å³ per formula unit, formation energy -248 kcal/mol

---

Crystal structures of CrIn2S4 (±7 meV/atom)

a) C2/c, 149.9 Å³ per formula unit, relative energy 0 meV/atom
   Cr: 6 S at 2.45–2.71 Å
   In: 4 S at 2.44–2.50 Å
   In: 6 S at 2.55–2.66 Å
   S: 1 Cr at 2.45 Å, 3 In at 2.50–2.66 Å
   S: 2 In at 2.44–2.55 Å, 2 Cr at 2.45–2.71 Å
b) Fd-3m, 151.0 Å³ per formula unit, relative energy 80 meV/atom
   Cr: 4 S at 2.41 Å
   In: 6 S at 2.60 Å
   S: 1 Cr at 2.41 Å, 3 In at 2.60 Å

---

Relaxed crystal structures (±1.2 kcal/mol per atom)

MnCrInS4
Space group Imma (No. 74), 28 atoms in the conventional cell
Cell: a = 7.241 Å, b = 7.398 Å, c = 10.469 Å
Mn ×4 at 0.5000 0.7500 0.6273; neighbours 4 S at 2.40–2.44 Å
Cr ×4 at 0.7500 0.2500 0.7500; neighbours 6 S at 2.42–2.44 Å
In ×4 at 0.0000 0.5000 0.5000; neighbours 6 S at 2.57–2.60 Å
S ×8 at 0.7557 0.7500 0.4812; neighbours 1 Mn at 2.40 Å, 1 Cr at 2.42 Å, 2 In at 2.57 Å
S ×8 at 0.0000 0.9717 0.2523; neighbours 1 Mn at 2.44 Å, 2 Cr at 2.44 Å, 1 In at 2.60 Å
Volume 140.2 Å³ per formula unit, formation energy -150 kcal/mol

CrIn3N3
Space group C2/m (No. 12), 28 atoms in the conventional cell
Cell: a = 17.879 Å, b = 3.245 Å, c = 9.338 Å, β = 117.02 °
Cr ×4 at 0.3546 0.5000 0.3457; neighbours 4 N at 1.71–1.86 Å
In ×4 at 0.4880 0.0000 0.6882; neighbours 2 N at 2.32–2.36 Å
In ×4 at 0.3391 0.0000 0.0021; neighbours 3 N at 2.31 Å
In ×4 at 0.1760 0.0000 0.3176; neighbours 3 N at 2.29–2.33 Å
N ×4 at 0.4113 0.0000 0.4103; neighbours 2 Cr at 1.86 Å, 2 In at 2.32–2.36 Å
N ×4 at 0.3059 0.5000 0.1396; neighbours 1 Cr at 1.71 Å, 3 In at 2.31 Å
N ×4 at 0.2771 0.5000 0.4050; neighbours 1 Cr at 1.71 Å, 3 In at 2.29–2.33 Å
Volume 120.7 Å³ per formula unit, formation energy 28 kcal/mol

CrInN2
Space group Pbca (No. 61), 64 atoms in the conventional cell
Cell: a = 6.203 Å, b = 11.631 Å, c = 12.088 Å
Cr ×8 at 0.1597 0.9533 0.4553; neighbours 4 N at 1.82–1.93 Å, 1 Cr at 2.50 Å
Cr ×8 at 0.2339 0.3379 0.2741; neighbours 3 N at 1.88–1.90 Å
In ×8 at 0.5384 0.0930 0.2993; neighbours 4 N at 2.13–2.21 Å
In ×8 at 0.8746 0.2745 0.4600; neighbours 5 N at 2.16–2.62 Å
N ×8 at 0.1358 0.3678 0.5361; neighbours 1 Cr at 1.88 Å, 3 In at 2.13–2.22 Å
N ×8 at 0.6130 0.4000 0.4789; neighbours 2 Cr at 1.82–1.90 Å, 2 In at 2.19–2.62 Å
N ×8 at 0.9685 0.2572 0.2856; neighbours 2 Cr at 1.88–1.90 Å, 2 In at 2.20 Å
N ×8 at 0.7560 0.4968 0.1921; neighbours 2 Cr at 1.90–1.93 Å, 2 In at 2.13 Å
Volume 54.5 Å³ per formula unit, formation energy 10 kcal/mol

CrNi2In
Space group Fm-3m (No. 225), 16 atoms in the conventional cell
Cell: a = 6.010 Å
Cr ×4 at 0.0000 0.5000 0.0000; neighbours 8 Ni at 2.60 Å, 6 In at 3.01 Å
In ×4 at 0.5000 0.0000 0.5000; neighbours 8 Ni at 2.60 Å, 6 Cr at 3.01 Å
Ni ×8 at 0.2500 0.2500 0.7500; neighbours 4 Cr at 2.60 Å, 4 In at 2.60 Å, 6 Ni at 3.01 Å
Volume 54.3 Å³ per formula unit, formation energy -2 kcal/mol
Same arrangement of atoms: Ti2MnCo, Ti2MnRu, MgPd2Sb, Sc2PtCu

NiCrInS4
Space group Imma (No. 74), 28 atoms in the conventional cell
Cell: a = 7.080 Å, b = 7.430 Å, c = 10.003 Å
Cr ×4 at 0.2500 0.2500 0.7500; neighbours 6 S at 2.41 Å
In ×4 at 0.0000 0.0000 0.0000; neighbours 6 S at 2.56–2.59 Å
Ni ×4 at 0.5000 0.2500 0.1352; neighbours 4 S at 2.29–2.32 Å
S ×8 at 0.7509 0.2500 0.9911; neighbours 1 Ni at 2.29 Å, 1 Cr at 2.41 Å, 2 In at 2.56 Å
S ×8 at 0.0000 0.4724 0.7421; neighbours 1 Ni at 2.32 Å, 2 Cr at 2.42 Å, 1 In at 2.59 Å
Volume 131.6 Å³ per formula unit, formation energy -108 kcal/mol

CrInO3
Space group Pnma (No. 62), 20 atoms in the conventional cell
Cell: a = 5.341 Å, b = 7.532 Å, c = 5.137 Å
Cr ×4 at 0.5000 0.5000 0.5000; neighbours 6 O at 1.96–2.01 Å
In ×4 at 0.4385 0.2500 0.0204; neighbours 8 O at 2.13–2.72 Å
O ×4 at 0.9415 0.7500 0.1254; neighbours 2 Cr at 2.01 Å, 2 In at 2.13–2.16 Å
O ×8 at 0.6949 0.0670 0.1911; neighbours 2 Cr at 1.96 Å, 3 In at 2.13–2.72 Å
Volume 51.7 Å³ per formula unit, formation energy -244 kcal/mol

Sr2CrInO6
Space group Fm-3m (No. 225), 40 atoms in the conventional cell
Cell: a = 7.897 Å
Sr ×8 at 0.2500 0.2500 0.2500; neighbours 12 O at 2.79 Å
Cr ×4 at 0.5000 0.5000 0.0000; neighbours 6 O at 1.85 Å
In ×4 at 0.0000 0.0000 0.5000; neighbours 6 O at 2.10 Å
O ×24 at 0.2347 0.0000 0.0000; neighbours 1 Cr at 1.85 Å, 1 In at 2.10 Å, 4 Sr at 2.79 Å
Volume 123.1 Å³ per formula unit, formation energy -554 kcal/mol
Same arrangement of atoms: Rb2KTlBr6, Sr2HfNbO6, Cs2AgYF6, K2NaTlI6

SrCrInWO6
Space group F-43m (No. 216), 40 atoms in the conventional cell
Cell: a = 7.823 Å
Sr ×4 at 0.2500 0.2500 0.7500; neighbours 12 O at 2.77 Å
Cr ×4 at 0.0000 0.5000 0.5000; neighbours 6 O at 1.99 Å
In ×4 at 0.2500 0.7500 0.7500; neighbours 12 O at 2.77 Å
W ×4 at 0.5000 0.0000 0.0000; neighbours 6 O at 1.92 Å
O ×24 at 0.2542 0.0000 0.0000; neighbours 1 W at 1.92 Å, 1 Cr at 1.99 Å, 2 In at 2.77 Å, 2 Sr at 2.77 Å
Volume 119.7 Å³ per formula unit, formation energy -527 kcal/mol
Same arrangement of atoms: BaNdDyFeO6, KLaMnWO6, KLaDyMnO6, BaCaCeZrO6

---

Z2CuInF6 in Fm-3m (No. 225): Z = K, Rb and Cs (±0.03 eV per atom)

compound   a (Å)  volume per formula unit (Å³)  Z–F distance (Å)  formation energy from the elements (eV per formula unit)
K2CuInF6   8.483  152.6                         3.00              -25.79
Rb2CuInF6  8.576  157.7                         3.03              -26.03
Cs2CuInF6  8.765  168.3                         3.10              -26.12